Relaxed crystal structure (computed, ±0.03 eV per atom)

Sr2CoCO3F5
Space group P2_1/c (No. 14), 48 atoms in the conventional cell
Cell: a = 5.449 Å, b = 8.646 Å, c = 13.349 Å, β = 105.55 °
Sr ×4 at 0.3082 0.3904 0.5971; neighbours 4 F at 2.41–2.52 Å, 4 O at 2.55–2.70 Å
Sr ×4 at 0.3084 0.8618 0.5882; neighbours 7 F at 2.43–2.64 Å, 2 O at 2.59–2.65 Å
Co ×4 at 0.7996 0.3695 0.1670; neighbours 5 F at 1.82–1.89 Å, 1 O at 1.85 Å
C ×4 at 0.8301 0.8742 0.1425; neighbours 3 O at 1.27–1.29 Å
O ×4 at 0.5943 0.8789 0.0904; neighbours 1 C at 1.29 Å, 3 Sr at 2.55–2.70 Å
O ×4 at 0.8772 0.8682 0.2426; neighbours 1 C at 1.29 Å, 1 Co at 1.85 Å
O ×4 at 0.9967 0.3751 0.4055; neighbours 1 C at 1.27 Å, 3 Sr at 2.62–2.67 Å
F ×4 at 0.3220 0.4702 0.7717; neighbours 1 Co at 1.82 Å, 2 Sr at 2.41–2.53 Å
F ×4 at 0.3310 0.7796 0.7650; neighbours 1 Co at 1.83 Å, 2 Sr at 2.44–2.50 Å
F ×4 at 0.5189 0.6296 0.9331; neighbours 1 Co at 1.89 Å, 3 Sr at 2.52–2.62 Å
F ×4 at 0.0901 0.0097 0.4144; neighbours 1 Co at 1.83 Å, 2 Sr at 2.43–2.64 Å
F ×4 at 0.8879 0.2163 0.0871; neighbours 1 Co at 1.84 Å, 2 Sr at 2.44–2.62 Å
Volume 151.5 Å³ per formula unit, formation energy -34.46 eV per formula unit

Relaxed crystal structures (±0.05 eV per atom)

### Ba2V2O5
Space group P1 (No. 1), 45 atoms in the conventional cell
Cell: a = 5.706 Å, b = 5.723 Å, c = 22.941 Å, α = 91.06 °, β = 90.12 °, γ = 119.28 °
Ba ×1; neighbours 10 O at 2.74–3.10 Å
Ba ×1; neighbours 10 O at 2.74–3.29 Å
Ba ×1; neighbours 10 O at 2.71–3.38 Å
Ba ×1; neighbours 10 O at 2.67–3.12 Å
Ba ×1; neighbours 10 O at 2.67–3.12 Å
Ba ×1; neighbours 10 O at 2.77–3.01 Å
Ba ×1; neighbours 10 O at 2.61–3.02 Å
Ba ×1; neighbours 10 O at 2.67–3.21 Å
Ba ×1; neighbours 10 O at 2.62–3.23 Å
Ba ×1; neighbours 10 O at 2.72–3.00 Å
V ×1; neighbours 5 O at 1.82–2.11 Å
V ×1; neighbours 5 O at 1.85–2.14 Å
V ×1; neighbours 5 O at 1.80–2.08 Å, 1 V at 2.51 Å
V ×1; neighbours 5 O at 1.89–2.08 Å, 1 V at 2.36 Å
V ×1; neighbours 5 O at 1.85–2.07 Å, 1 V at 2.40 Å
V ×1; neighbours 5 O at 1.88–1.97 Å, 2 V at 2.40–2.47 Å
V ×1; neighbours 5 O at 1.82–2.04 Å, 1 V at 2.47 Å
V ×1; neighbours 5 O at 1.85–2.02 Å, 2 V at 2.36–2.51 Å
V ×1; neighbours 5 O at 1.90–2.05 Å
V ×1; neighbours 5 O at 1.82–2.15 Å
O ×1; neighbours 2 V at 1.88–2.08 Å, 4 Ba at 2.76–2.87 Å
O ×1; neighbours 2 V at 1.85–1.98 Å, 4 Ba at 2.82–2.89 Å
O ×1; neighbours 2 V at 1.85–2.11 Å, 4 Ba at 2.75–2.97 Å
O ×1; neighbours 2 V at 1.96–2.02 Å, 4 Ba at 2.75–2.99 Å
O ×1; neighbours 2 V at 1.88–2.03 Å, 4 Ba at 2.77–2.94 Å
O ×1; neighbours 2 V at 1.80–2.14 Å, 4 Ba at 2.85–2.91 Å
O ×1; neighbours 2 V at 1.96 Å, 4 Ba at 2.79–3.00 Å
O ×1; neighbours 2 V at 1.87–1.97 Å, 4 Ba at 2.62–2.96 Å
O ×1; neighbours 2 V at 1.82–2.15 Å, 4 Ba at 2.78–2.94 Å
O ×1; neighbours 2 V at 1.91–2.02 Å, 4 Ba at 2.67–3.38 Å
O ×1; neighbours 2 V at 1.90–2.05 Å, 4 Ba at 2.79–3.02 Å
O ×1; neighbours 2 V at 1.90–2.04 Å, 4 Ba at 2.76–2.92 Å
O ×1; neighbours 2 V at 1.91 Å, 4 Ba at 2.71–3.00 Å
O ×1; neighbours 2 V at 1.89–2.05 Å, 4 Ba at 2.79–2.96 Å
O ×1; neighbours 2 V at 1.94–1.99 Å, 4 Ba at 2.74–3.07 Å
O ×1; neighbours 2 V at 1.85–2.08 Å, 4 Ba at 2.72–2.99 Å
O ×1; neighbours 2 V at 1.94–2.07 Å, 4 Ba at 2.70–3.08 Å
O ×1; neighbours 2 V at 1.91–2.12 Å, 4 Ba at 2.68–3.29 Å
O ×1; neighbours 2 V at 1.93–2.00 Å, 4 Ba at 2.77–3.10 Å
O ×1; neighbours 2 V at 1.92–2.13 Å, 4 Ba at 2.72–3.21 Å
O ×1; neighbours 2 V at 1.82–1.93 Å, 4 Ba at 2.86–2.89 Å
O ×1; neighbours 2 V at 1.82–1.95 Å, 4 Ba at 2.81–2.90 Å
O ×1; neighbours 2 V at 1.95–2.00 Å, 4 Ba at 2.83–2.89 Å
O ×1; neighbours 2 V at 1.97 Å, 4 Ba at 2.67–2.93 Å
O ×1; neighbours 2 V at 1.93–1.97 Å, 4 Ba at 2.61–3.23 Å
Volume 130.6 Å³ per formula unit, formation energy −24.60 eV per formula unit

### Na2Ca2Al6H16Si9O38
Space group Fdd2 (No. 43), 584 atoms in the conventional cell
Cell: a = 18.362 Å, b = 56.632 Å, c = 6.529 Å
Na ×16
Ca ×16
Al ×16
Al ×16
Al ×16
Si ×8
Si ×16
Si ×16
Si ×16
Si ×16
H ×16
H ×16
H ×16
H ×16
H ×16
H ×16
H ×16
H ×16
O ×16
O ×16
O ×16
O ×16
O ×16
O ×16
O ×16
O ×16
O ×16
O ×16
O ×16
O ×16
O ×16
O ×16
O ×16
O ×16
O ×16
O ×16
O ×16
Volume 848.7 Å³ per formula unit, formation energy −188.29 eV per formula unit

### MgFe8O14F2
Space group P1 (No. 1), 25 atoms in the conventional cell
Cell: a = 5.771 Å, b = 6.989 Å, c = 7.397 Å, α = 86.34 °, β = 71.68 °, γ = 69.98 °
Mg ×1; neighbours 1 F at 1.92 Å, 5 O at 1.96–2.15 Å
Fe ×1; neighbours 4 O at 1.85–2.07 Å, 1 F at 2.00 Å
Fe ×1; neighbours 5 O at 1.83–1.96 Å
Fe ×1; neighbours 5 O at 1.91–2.04 Å, 1 F at 2.06 Å
Fe ×1; neighbours 5 O at 1.74–1.92 Å, 1 F at 2.13 Å
Fe ×1; neighbours 6 O at 1.72–2.02 Å
Fe ×1; neighbours 5 O at 1.92–2.11 Å, 1 F at 2.10 Å
Fe ×1; neighbours 5 O at 1.89–2.00 Å
Fe ×1; neighbours 4 O at 1.86–1.96 Å, 1 F at 2.00 Å
O ×1; neighbours 3 Fe at 1.85–1.97 Å
O ×1; neighbours 3 Fe at 1.95–2.11 Å, 1 Mg at 2.13 Å
O ×1; neighbours 3 Fe at 1.96–2.07 Å, 1 Mg at 2.08 Å
O ×1; neighbours 3 Fe at 1.88–2.03 Å, 1 Mg at 2.15 Å
O ×1; neighbours 2 Fe at 1.72–2.04 Å
O ×1; neighbours 3 Fe at 1.85–1.90 Å
O ×1; neighbours 3 Fe at 1.87–1.92 Å
O ×1; neighbours 2 Fe at 1.81–1.91 Å, 1 Mg at 1.96 Å
O ×1; neighbours 2 Fe at 1.74–1.91 Å
O ×1; neighbours 3 Fe at 1.83–1.92 Å
O ×1; neighbours 3 Fe at 1.96–1.99 Å, 1 Mg at 2.05 Å
O ×1; neighbours 3 Fe at 1.83–2.00 Å
O ×1; neighbours 3 Fe at 1.89–1.93 Å
O ×1; neighbours 3 Fe at 1.89–1.97 Å
F ×1; neighbours 3 Fe at 2.00–2.13 Å
F ×1; neighbours 1 Mg at 1.92 Å, 2 Fe at 2.06–2.10 Å
Volume 265.8 Å³ per formula unit, formation energy −40.83 eV per formula unit

### Ca3H12B4O3
Space group Cmc2_1 (No. 36), 88 atoms in the conventional cell
Cell: a = 8.896 Å, b = 7.969 Å, c = 11.710 Å
Ca ×4; neighbours 3 O at 2.29–2.39 Å, 6 H at 2.45–2.53 Å, 4 B at 2.94–3.12 Å
Ca ×8; neighbours 3 O at 2.28–2.42 Å, 6 H at 2.36–2.54 Å, 4 B at 2.94–3.07 Å
B ×4; neighbours 3 O at 1.37 Å
B ×4; neighbours 4 H at 1.21 Å, 4 Ca at 2.94–3.07 Å
B ×8; neighbours 4 H at 1.21 Å, 4 Ca at 2.94–3.12 Å
H ×8; neighbours 1 B at 1.22 Å, 2 Ca at 2.49–2.54 Å
H ×4; neighbours 1 B at 1.23 Å, 2 Ca at 2.47 Å
H ×4; neighbours 1 B at 1.21 Å
H ×8; neighbours 1 B at 1.21 Å, 1 Ca at 2.36 Å
H ×8; neighbours 1 B at 1.22 Å, 2 Ca at 2.51–2.53 Å
H ×8; neighbours 1 B at 1.21 Å, 2 Ca at 2.45 Å
H ×8; neighbours 1 B at 1.22 Å, 1 Ca at 2.50 Å
O ×4; neighbours 1 B at 1.38 Å, 3 Ca at 2.29–2.38 Å
O ×8; neighbours 1 B at 1.37 Å, 3 Ca at 2.28–2.42 Å
Volume 207.5 Å³ per formula unit, formation energy −24.36 eV per formula unit

### Pr2Al2Ge
Space group Cmcm (No. 63), 20 atoms in the conventional cell
Cell: a = 4.061 Å, b = 26.543 Å, c = 4.459 Å
Pr ×4; neighbours 5 Ge at 3.11–3.16 Å, 2 Al at 3.18 Å, 10 Pr at 3.86–4.46 Å
Pr ×4; neighbours 10 Al at 3.23–3.32 Å, 2 Ge at 3.49 Å, 8 Pr at 3.99–4.58 Å
Al ×4; neighbours 2 Ge at 2.53 Å, 1 Al at 2.54 Å, 6 Pr at 3.18–3.23 Å
Al ×4; neighbours 3 Al at 2.54–2.56 Å, 6 Pr at 3.31 Å
Ge ×4; neighbours 2 Al at 2.53 Å, 7 Pr at 3.11–3.49 Å
Volume 120.2 Å³ per formula unit, formation energy −3.66 eV per formula unit

### Li2V3O8
Space group P1 (No. 1), 52 atoms in the conventional cell
Cell: a = 8.138 Å, b = 8.223 Å, c = 8.274 Å, α = 90.43 °, β = 90.01 °, γ = 90.70 °
Li ×1; neighbours 4 O at 1.92–1.96 Å
Li ×1; neighbours 4 O at 1.93–1.95 Å
Li ×1; neighbours 4 O at 1.94–1.98 Å
Li ×1; neighbours 4 O at 1.89–1.92 Å
Li ×1; neighbours 4 O at 1.92–1.96 Å
Li ×1; neighbours 4 O at 1.93–1.98 Å
Li ×1; neighbours 4 O at 1.93–1.96 Å
Li ×1; neighbours 4 O at 1.93–1.95 Å
V ×1; neighbours 6 O at 1.64–2.17 Å, 1 V at 2.86 Å
V ×1; neighbours 6 O at 1.65–2.26 Å
V ×1; neighbours 6 O at 1.69–2.26 Å
V ×1; neighbours 6 O at 1.72–2.11 Å, 1 V at 2.83 Å
V ×1; neighbours 6 O at 1.71–2.28 Å
V ×1; neighbours 6 O at 1.67–2.25 Å
V ×1; neighbours 6 O at 1.67–2.24 Å
V ×1; neighbours 6 O at 1.73–2.02 Å, 1 V at 2.83 Å
V ×1; neighbours 6 O at 1.69–2.23 Å
V ×1; neighbours 6 O at 1.71–2.21 Å, 1 V at 2.86 Å
V ×1; neighbours 6 O at 1.71–2.10 Å
V ×1; neighbours 6 O at 1.69–2.42 Å
O ×1; neighbours 2 V at 1.78–1.93 Å, 1 Li at 1.95 Å
O ×1; neighbours 2 V at 1.71–2.00 Å, 1 Li at 1.98 Å
O ×1; neighbours 3 V at 1.83–2.17 Å, 1 Li at 1.94 Å
O ×1; neighbours 2 V at 1.67–2.17 Å, 1 Li at 1.96 Å
O ×1; neighbours 2 V at 1.69–2.04 Å, 1 Li at 1.96 Å
O ×1; neighbours 2 V at 1.65–2.28 Å, 1 Li at 1.93 Å
O ×1; neighbours 2 V at 1.64–2.42 Å, 1 Li at 1.92 Å
O ×1; neighbours 3 V at 1.71–2.26 Å, 1 Li at 1.92 Å
O ×1; neighbours 2 V at 1.77–1.93 Å, 1 Li at 1.95 Å
O ×1; neighbours 3 V at 1.88–2.09 Å, 1 Li at 1.94 Å
O ×1; neighbours 2 V at 1.74–1.95 Å, 1 Li at 1.92 Å
O ×1; neighbours 2 V at 1.72–2.07 Å, 1 Li at 1.93 Å
O ×1; neighbours 1 Li at 1.93 Å, 3 V at 1.94–2.04 Å
O ×1; neighbours 2 V at 1.74–1.97 Å, 1 Li at 1.93 Å
O ×1; neighbours 2 V at 1.71–2.07 Å, 1 Li at 1.89 Å
O ×1; neighbours 2 V at 1.73–1.99 Å, 1 Li at 1.92 Å
O ×1; neighbours 3 V at 1.73–2.24 Å, 1 Li at 1.96 Å
O ×1; neighbours 2 V at 1.72–2.00 Å, 1 Li at 1.95 Å
O ×1; neighbours 2 V at 1.72–1.98 Å, 1 Li at 1.94 Å
O ×1; neighbours 2 V at 1.72–2.02 Å, 1 Li at 1.95 Å
O ×1; neighbours 2 V at 1.67–2.23 Å, 1 Li at 1.93 Å
O ×1; neighbours 2 V at 1.69–2.10 Å, 1 Li at 1.98 Å
O ×1; neighbours 3 V at 1.77–2.25 Å, 1 Li at 1.95 Å
O ×1; neighbours 2 V at 1.71–2.04 Å, 1 Li at 1.93 Å
O ×1; neighbours 2 V at 1.73–2.03 Å, 1 Li at 1.93 Å
O ×1; neighbours 1 Li at 1.95 Å, 3 V at 1.96–2.03 Å
O ×1; neighbours 2 V at 1.73–2.00 Å, 1 Li at 1.95 Å
O ×1; neighbours 2 V at 1.74–1.99 Å, 1 Li at 1.93 Å
O ×1; neighbours 2 V at 1.76–1.92 Å, 1 Li at 1.93 Å
O ×1; neighbours 2 V at 1.73–2.00 Å, 1 Li at 1.96 Å
O ×1; neighbours 2 V at 1.69–2.10 Å, 1 Li at 1.95 Å
O ×1; neighbours 3 V at 1.90–2.06 Å, 1 Li at 1.92 Å
Volume 138.4 Å³ per formula unit, formation energy −31.29 eV per formula unit

### Os7HC20O19
Space group P2_1/c (No. 14), 188 atoms in the conventional cell
Cell: a = 9.551 Å, b = 20.004 Å, c = 18.211 Å, β = 120.90 °
H ×4; neighbours 2 Os at 1.73–1.87 Å
Os ×4; neighbours 1 H at 1.73 Å, 3 C at 1.87–2.05 Å, 4 Os at 2.85–2.93 Å
Os ×4; neighbours 4 C at 1.89–2.07 Å, 3 Os at 2.80–2.92 Å
Os ×4; neighbours 3 C at 1.90–1.92 Å, 4 Os at 2.75–2.93 Å
Os ×4; neighbours 4 C at 1.91–1.99 Å, 3 Os at 2.92 Å
Os ×4; neighbours 4 C at 1.92–2.19 Å, 4 Os at 2.80–2.93 Å
Os ×4; neighbours 1 H at 1.87 Å, 3 C at 1.90 Å, 3 Os at 2.76–2.87 Å
Os ×4; neighbours 3 C at 1.91–1.99 Å, 5 Os at 2.75–2.85 Å
C ×4; neighbours 1 O at 1.15 Å, 1 Os at 1.90 Å
C ×4; neighbours 1 O at 1.15 Å, 1 Os at 1.87 Å
C ×4; neighbours 1 O at 1.14 Å, 1 Os at 1.89 Å
C ×4; neighbours 1 O at 1.14 Å, 1 Os at 1.92 Å
C ×4; neighbours 1 O at 1.14 Å, 1 Os at 1.93 Å
C ×4; neighbours 1 O at 1.14 Å, 1 Os at 1.92 Å
C ×4; neighbours 1 O at 1.14 Å, 1 Os at 1.90 Å
C ×4; neighbours 1 O at 1.14 Å, 1 Os at 1.92 Å
C ×4; neighbours 1 O at 1.14 Å, 1 Os at 1.91 Å
C ×4; neighbours 1 O at 1.14 Å, 1 Os at 1.91 Å
C ×4; neighbours 1 O at 1.14 Å, 1 Os at 1.93 Å
C ×4; neighbours 1 O at 1.14 Å, 1 Os at 1.92 Å
C ×4; neighbours 1 O at 1.14 Å, 1 Os at 1.92 Å
C ×4; neighbours 1 O at 1.15 Å, 1 Os at 1.92 Å
C ×4; neighbours 1 O at 1.14 Å, 1 Os at 1.91 Å
C ×4; neighbours 1 O at 1.14 Å, 1 Os at 1.90 Å
C ×4; neighbours 1 O at 1.14 Å, 1 Os at 1.90 Å
C ×4; neighbours 1 O at 1.14 Å, 1 Os at 1.91 Å
C ×4; neighbours 1 O at 1.15 Å, 1 Os at 1.91 Å
C ×4; neighbours 5 Os at 1.99–2.19 Å
O ×4; neighbours 1 C at 1.15 Å
O ×4; neighbours 1 C at 1.15 Å
O ×4; neighbours 1 C at 1.14 Å
O ×4; neighbours 1 C at 1.14 Å
O ×4; neighbours 1 C at 1.14 Å
O ×4; neighbours 1 C at 1.14 Å
O ×4; neighbours 1 C at 1.14 Å
O ×4; neighbours 1 C at 1.14 Å
O ×4; neighbours 1 C at 1.14 Å
O ×4; neighbours 1 C at 1.14 Å
O ×4; neighbours 1 C at 1.14 Å
O ×4; neighbours 1 C at 1.14 Å
O ×4; neighbours 1 C at 1.14 Å
O ×4; neighbours 1 C at 1.15 Å
O ×4; neighbours 1 C at 1.14 Å
O ×4; neighbours 1 C at 1.14 Å
O ×4; neighbours 1 C at 1.14 Å
O ×4; neighbours 1 C at 1.14 Å
O ×4; neighbours 1 C at 1.15 Å
Volume 746.4 Å³ per formula unit, formation energy −26.97 eV per formula unit

### LiVC2O6
Space group C2/c (No. 15), 40 atoms in the conventional cell
Cell: a = 8.306 Å, b = 8.729 Å, c = 5.589 Å, β = 106.62 °
Li ×4; neighbours 4 O at 2.05–2.20 Å
V ×4; neighbours 6 O at 1.97–2.05 Å
C ×8; neighbours 3 O at 1.26–1.29 Å
O ×8; neighbours 1 C at 1.26 Å, 1 V at 1.97 Å
O ×8; neighbours 1 C at 1.29 Å, 1 V at 1.97 Å, 1 Li at 2.05 Å
O ×8; neighbours 1 C at 1.28 Å, 1 V at 2.05 Å, 1 Li at 2.20 Å
Volume 97.1 Å³ per formula unit, formation energy −19.31 eV per formula unit